## Relaxed crystal structure (computed, machine-learned potential, ±0.7 kcal/mol per atom)

Na6CoO4
Space group I-43m (No. 217), 88 atoms in the conventional cell
Cell: a = 10.591 Å
Na ×24 at 0.8641 0.1359 0.6000; neighbours 4 O at 2.29 Å
Na ×24 at 0.8915 0.1085 0.3277; neighbours 4 O at 2.25–2.67 Å
Co ×8 at 0.6238 0.3762 0.3762; neighbours 4 O at 2.03–2.27 Å
O ×24 at 0.7432 0.2568 0.4678; neighbours 1 Co at 2.03 Å, 6 Na at 2.25–2.67 Å
O ×2 at 0.5000 0.5000 0.5000; neighbours 4 Co at 2.27 Å
O ×6 at 0.5000 0.5000 0.0000; neighbours 8 Na at 2.29–2.44 Å
Volume 148.5 Å³ per formula unit, formation energy -348 kcal/mol